Relaxed crystal structures (calculated, ±0.03 eV/atom)

### V9Sb7O32
Space group P-1 (No. 2), 48 atoms in the conventional cell
Cell: a = 4.572 Å, b = 7.630 Å, c = 15.058 Å, α = 77.60 °, β = 89.74 °, γ = 89.70 °
V ×2 at 0.4996 0.1874 0.4377; neighbours 6 O at 1.88–1.97 Å
V ×2 at 0.5005 0.9372 0.1892; neighbours 6 O at 1.98–2.04 Å
V ×1 at 0.0000 0.5000 0.5000; neighbours 6 O at 1.98–2.03 Å
V ×2 at 0.0074 0.6258 0.1289; neighbours 6 O at 1.94–2.05 Å
V ×2 at 0.9962 0.2507 0.2510; neighbours 6 O at 1.95–2.06 Å
Sb ×2 at 0.4986 0.4427 0.6874; neighbours 6 O at 1.93–2.00 Å
Sb ×2 at 0.5017 0.6861 0.9334; neighbours 6 O at 1.93–2.02 Å
Sb ×2 at 0.0001 0.1207 0.6231; neighbours 6 O at 1.96–1.99 Å
Sb ×1 at 0.0000 0.0000 0.0000; neighbours 6 O at 1.96–1.98 Å
O ×2 at 0.8058 0.3590 0.6113; neighbours 2 Sb at 1.99 Å, 1 V at 1.99 Å
O ×2 at 0.7900 0.1106 0.3659; neighbours 2 V at 1.88–2.06 Å, 1 Sb at 1.98 Å
O ×2 at 0.8105 0.9891 0.7341; neighbours 1 Sb at 1.96 Å, 2 V at 1.98 Å
O ×2 at 0.7998 0.7420 0.4869; neighbours 2 V at 1.92–2.03 Å, 1 Sb at 1.98 Å
O ×2 at 0.8100 0.8651 0.1107; neighbours 1 Sb at 1.96 Å, 2 V at 1.99 Å
O ×2 at 0.8062 0.4841 0.2387; neighbours 1 Sb at 1.93 Å, 2 V at 1.95–1.99 Å
O ×2 at 0.8071 0.6089 0.8617; neighbours 1 Sb at 1.93 Å, 2 V at 1.96–2.01 Å
O ×2 at 0.7965 0.2343 0.9876; neighbours 2 Sb at 1.98 Å, 1 V at 2.05 Å
O ×2 at 0.6953 0.7951 0.3030; neighbours 2 Sb at 1.98–2.00 Å, 1 V at 2.03 Å
O ×2 at 0.6986 0.6769 0.6699; neighbours 2 V at 1.95–2.00 Å, 1 Sb at 1.98 Å
O ×2 at 0.6900 0.3013 0.7963; neighbours 2 V at 1.94–1.99 Å, 1 Sb at 1.97 Å
O ×2 at 0.6910 0.1757 0.1746; neighbours 1 Sb at 1.95 Å, 2 V at 1.98–1.99 Å
O ×2 at 0.6956 0.5516 0.0480; neighbours 2 Sb at 1.99–2.02 Å, 1 V at 2.04 Å
O ×2 at 0.6979 0.9203 0.9246; neighbours 2 Sb at 1.97 Å, 1 V at 2.04 Å
O ×2 at 0.6897 0.4223 0.4258; neighbours 2 V at 1.97 Å, 1 Sb at 1.99 Å
O ×2 at 0.6938 0.0475 0.5471; neighbours 1 Sb at 1.97 Å, 2 V at 1.97 Å
Volume 513.1 Å³ per formula unit, formation energy -2.150 eV/atom

### VSb2O5
Space group Pnma (No. 62), 32 atoms in the conventional cell
Cell: a = 5.471 Å, b = 17.792 Å, c = 4.738 Å
V ×4 at 0.1815 0.2500 0.8802; neighbours 5 O at 1.60–1.99 Å
Sb ×8 at 0.1762 0.5890 0.0283; neighbours 3 O at 1.98–2.02 Å
O ×8 at 0.5658 0.6776 0.2384; neighbours 2 V at 1.97 Å, 1 Sb at 2.02 Å
O ×8 at 0.6378 0.0429 0.6567; neighbours 2 Sb at 1.98 Å
O ×4 at 0.6670 0.2500 0.2820; neighbours 1 V at 1.60 Å
Volume 115.3 Å³ per formula unit, formation energy -1.888 eV/atom

### VSb2O5
Space group C2/c (No. 15), 32 atoms in the conventional cell
Cell: a = 17.897 Å, b = 4.742 Å, c = 5.470 Å, β = 94.71 °
V ×4 at 0.0000 0.3691 0.2500; neighbours 5 O at 1.60–1.98 Å
Sb ×8 at 0.3389 0.2221 0.3469; neighbours 3 O at 1.98–2.01 Å
O ×8 at 0.2933 0.9061 0.1491; neighbours 2 Sb at 1.98 Å
O ×8 at 0.4279 0.9941 0.4811; neighbours 2 V at 1.97 Å, 1 Sb at 2.01 Å
O ×4 at 0.5000 0.4687 0.7500; neighbours 1 V at 1.60 Å
Volume 115.7 Å³ per formula unit, formation energy -1.887 eV/atom